Polymorphs of NiTiP2O8 (computed, machine-learned potential, ±7 meV/atom)

A) R3, 140.6 Å³ per formula unit, relative energy 0 meV/atom
   Ti: 6 O at 1.84–2.06 Å
   Ni: 6 O at 1.96–2.13 Å
   P: 4 O at 1.47–1.55 Å
   O: 1 P at 1.47–1.55 Å, 0 to 1 Ti at 1.84–2.06 Å, 0 to 2 Ni at 1.96–2.13 Å
B) P2_1/m, 134.0 Å³ per formula unit, relative energy 13 meV/atom
   Ti: 6 O at 1.86–2.02 Å
   Ni: 6 O at 1.94–2.20 Å
   P: 4 O at 1.48–1.57 Å
   O: 1 P at 1.48–1.57 Å, 0 to 1 Ti at 1.86–2.02 Å, 0 to 1 Ni at 1.94–2.20 Å

* * *

Polymorphs of NiV2H8O10

a) P1, 200.0 Å³ per formula unit, relative energy 484 meV/atom; a = 7.017 Å, b = 7.549 Å, c = 8.482 Å, α = 74.6 °, β = 74.9 °, γ = 70.1 °
   V: 5 to 6 O at 1.59–2.29 Å
   Ni: 6 O at 1.86–2.32 Å
   H: 0 to 1 H at 0.74 Å, 0 to 1 O at 0.97–1.01 Å
   O: 0 to 3 V at 1.59–2.29 Å, 0 to 1 Ni at 1.86–2.32 Å, 0 to 1 H at 0.97–1.01 Å, 0 to 1 O at 1.32–1.46 Å
b) C2/c, 188.6 Å³ per formula unit, relative energy 472 meV/atom; a = 13.008 Å, b = 8.965 Å, c = 7.020 Å, β = 112.8 °
   V: 6 O at 1.63–2.06 Å
   Ni: 6 O at 2.02–2.07 Å
   H: 0 to 1 H at 0.74 Å, 0 to 1 O at 0.98 Å
   O: 0 to 3 V at 1.63–2.06 Å, 0 to 1 Ni at 2.02–2.07 Å, 0 to 1 H at 0.98 Å, 0 to 1 O at 1.44 Å
c) C2/c, 204.7 Å³ per formula unit, relative energy 0 meV/atom; a = 13.323 Å, b = 9.622 Å, c = 6.876 Å, β = 111.8 °
   V: 5 O at 1.65–2.02 Å
   Ni: 6 O at 2.00–2.09 Å
   H: 1 O at 0.97 Å
   O: 0 to 3 V at 1.65–2.02 Å, 0 to 1 Ni at 2.00–2.09 Å, 0 to 2 H at 0.97 Å
d) P-1, 194.4 Å³ per formula unit, relative energy 497 meV/atom; a = 6.931 Å, b = 7.741 Å, c = 8.468 Å, α = 72.3 °, β = 70.8 °, γ = 67.9 °
   V: 5 to 6 O at 1.60–2.35 Å
   Ni: 6 O at 1.86–2.30 Å
   H: 0 to 1 H at 0.74 Å, 0 to 1 O at 0.97–0.98 Å
   O: 0 to 3 V at 1.60–2.35 Å, 0 to 1 Ni at 1.86–2.30 Å, 0 to 1 H at 0.97–0.98 Å, 0 to 1 O at 1.40–1.42 Å

* * *

Polymorphs of NiV2O6 (±6 kJ/mol)

A) P1, 121.6 Å³ per formula unit, relative energy 101.7 kJ/mol; a = 5.140 Å, b = 5.210 Å, c = 5.234 Å, α = 76.8 °, β = 64.3 °, γ = 76.7 °
   V: 4 to 5 O at 1.64–2.02 Å
   Ni: 5 O at 1.93–2.08 Å
   O: 1 to 2 V at 1.64–2.02 Å, 0 to 1 Ni at 1.93–2.08 Å
B) P-1, 96.7 Å³ per formula unit, relative energy 0.0 kJ/mol; a = 4.777 Å, b = 7.105 Å, c = 8.771 Å, α = 102.1 °, β = 90.3 °, γ = 94.5 °
   V: 4 to 6 O at 1.62–2.31 Å
   Ni: 6 O at 1.97–2.06 Å
   O: 1 to 3 V at 1.62–2.31 Å, 0 to 2 Ni at 1.97–2.06 Å
C) P1, 96.0 Å³ per formula unit, relative energy 16.5 kJ/mol; a = 4.771 Å, b = 7.091 Å, c = 25.682 Å, α = 86.4 °, β = 88.5 °, γ = 85.1 °
   V: 4 to 6 O at 1.62–2.30 Å, 0 to 2 V at 2.85–2.87 Å
   Ni: 6 O at 1.96–2.14 Å
   O: 1 to 3 V at 1.62–2.30 Å, 0 to 2 Ni at 1.96–2.14 Å
D) C2/c, 116.7 Å³ per formula unit, relative energy 28.0 kJ/mol; a = 9.858 Å, b = 8.855 Å, c = 5.738 Å, β = 111.2 °
   V: 4 O at 1.64–1.77 Å
   Ni: 6 O at 2.01–2.10 Å
   O: 1 to 2 V at 1.64–1.77 Å, 0 to 2 Ni at 2.01–2.10 Å
E) P1, 101.9 Å³ per formula unit, relative energy 54.2 kJ/mol; a = 4.937 Å, b = 5.021 Å, c = 5.061 Å, α = 60.8 °, β = 68.5 °, γ = 78.8 °
   V: 4 to 6 O at 1.63–2.27 Å
   Ni: 6 O at 2.00–2.08 Å
   O: 1 to 2 V at 1.63–2.27 Å, 1 Ni at 2.00–2.08 Å
F) P2_1/c, 128.2 Å³ per formula unit, relative energy 66.7 kJ/mol; a = 7.720 Å, b = 9.385 Å, c = 14.201 Å, β = 94.4 °
   V: 4 O at 1.64–1.84 Å
   Ni: 5 O at 1.96–2.04 Å
   O: 1 to 2 V at 1.64–1.84 Å, 0 to 2 Ni at 1.96–2.04 Å

* * *

Polymorphs of NiV2P2O10 (±10 kJ/mol)

1) P2_1/c, 202.1 Å³ per formula unit, energy above the lowest 483.1 kJ/mol; a = 6.851 Å, b = 7.844 Å, c = 8.197 Å, β = 113.4 °
   V (0.255, 0.785, 0.698): 6 O at 1.57–2.52 Å
   Ni (0.000, 0.000, 0.000): 6 O at 2.00–2.17 Å
   P (0.013, 0.373, 0.213): 4 O at 1.49–1.60 Å
   O (0.182, 0.956, 0.256): 1 P at 1.59 Å, 1 Ni at 2.00 Å, 1 V at 2.06 Å
   O (0.147, 0.015, 0.653): 1 P at 1.49 Å, 1 V at 1.93 Å
   O (0.501, 0.787, 0.752): 1 V at 1.57 Å
   O (0.130, 0.297, 0.396): 1 P at 1.51 Å, 1 Ni at 2.16 Å, 1 V at 2.52 Å
   O (0.879, 0.228, 0.076): 1 P at 1.60 Å, 2 V at 2.11–2.37 Å, 1 Ni at 2.17 Å

2) P2_1/c, 167.5 Å³ per formula unit, energy above the lowest 0.0 kJ/mol; a = 6.292 Å, b = 7.213 Å, c = 7.379 Å, β = 90.3 °
   V (0.759, 0.720, 0.672): 6 O at 1.64–2.31 Å
   Ni (0.500, 0.000, 0.500): 6 O at 2.02–2.06 Å
   P (0.750, 0.376, 0.374): 4 O at 1.51–1.55 Å
   O (0.721, 0.996, 0.707): 1 P at 1.55 Å, 1 V at 2.02 Å, 1 Ni at 2.06 Å
   O (0.266, 0.345, 0.116): 2 V at 1.64–2.31 Å, 1 Ni at 2.04 Å
   O (0.554, 0.252, 0.881): 1 P at 1.55 Å, 1 Ni at 2.02 Å, 1 V at 2.02 Å
   O (0.942, 0.250, 0.353): 1 P at 1.52 Å, 1 V at 1.90 Å
   O (0.236, 0.991, 0.955): 1 P at 1.51 Å, 1 V at 1.90 Å

3) P2_1/c, 166.9 Å³ per formula unit, energy above the lowest 6.9 kJ/mol; a = 7.247 Å, b = 7.211 Å, c = 7.381 Å, β = 120.1 °
   V (0.261, 0.278, 0.957): 6 O at 1.64–2.32 Å
   Ni (0.000, 0.000, 0.000): 6 O at 2.02–2.06 Å
   P (0.251, 0.625, 0.250): 4 O at 1.51–1.55 Å
   O (0.948, 0.252, 0.356): 1 P at 1.55 Å, 1 V at 2.01 Å, 1 Ni at 2.02 Å
   O (0.778, 0.998, 0.096): 1 P at 1.55 Å, 1 V at 2.02 Å, 1 Ni at 2.06 Å
   O (0.734, 0.492, 0.912): 1 P at 1.51 Å, 1 V at 1.91 Å
   O (0.440, 0.748, 0.863): 1 P at 1.51 Å, 1 V at 1.90 Å
   O (0.235, 0.346, 0.734): 2 V at 1.64–2.32 Å, 1 Ni at 2.04 Å

* * *

Polymorphs of NiV3O8 (±1.9 kcal/mol)

a) C2/m, 138.0 Å³ per formula unit, energy above the lowest 0.0 kcal/mol; a = 8.183 Å, b = 5.565 Å, c = 6.061 Å, β = 90.6 °
   V: 4 to 6 O at 1.63–1.96 Å
   Ni: 6 O at 2.03–2.06 Å
   O: 1 to 2 V at 1.63–1.96 Å, 0 to 1 Ni at 2.03–2.06 Å

b) P1, 136.3 Å³ per formula unit, energy above the lowest 2.9 kcal/mol; a = 3.791 Å, b = 6.250 Å, c = 6.286 Å, α = 105.4 °, β = 90.2 °, γ = 107.6 °
   V: 6 O at 1.61–2.30 Å
   Ni: 6 O at 1.96–2.12 Å
   O: 1 to 3 V at 1.61–2.30 Å, 0 to 2 Ni at 1.96–2.12 Å

* * *

Polymorphs of NiW2O8 (±1.7 kcal/mol)

1) P2/c, 131.1 Å³ per formula unit, relative energy 29.1 kcal/mol
   Ni: 6 O at 1.97–2.06 Å
   W: 6 O at 1.74–2.24 Å
   O: 1 W at 1.77 Å, 1 Ni at 1.97 Å
   O: 2 W at 1.94–2.04 Å, 1 Ni at 2.06 Å
   O: 1 W at 1.74 Å, 1 Ni at 2.02 Å
   O: 2 W at 1.99–2.24 Å

2) P-1, 138.7 Å³ per formula unit, relative energy 0.0 kcal/mol
   Ni: 6 O at 1.85–1.87 Å
   W: 6 O at 1.69–2.38 Å
   O: 1 W at 1.69 Å
   O: 1 W at 1.82 Å, 1 Ni at 1.86 Å
   O: 1 Ni at 1.85 Å, 2 W at 1.96–2.09 Å
   O: 1 Ni at 1.87 Å, 2 W at 1.92–2.38 Å

3) P-1, 129.7 Å³ per formula unit, relative energy 24.7 kcal/mol
   Ni: 6 O at 1.99–2.04 Å
   W: 6 O at 1.75–2.20 Å
   O: 2 W at 1.93–2.07 Å, 1 Ni at 2.04 Å
   O: 1 W at 1.75 Å, 1 Ni at 1.99 Å
   O: 2 W at 2.02–2.20 Å
   O: 1 W at 1.75 Å, 1 Ni at 2.02 Å